Reactions of K2O with oxides of group 3 (computed, from a machine-learned potential, ±1.5 kcal/mol)

| element | reaction | energy per formula unit of product (kcal/mol) | change in volume (%) |
| --- | --- | --- | --- |
| Sc | Sc2O3 + K2O → 2 KScO2 | -17 | -12.1 |
| Y | Y2O3 + K2O → 2 KYO2 | -16 | -8.1 |
| La | La2O3 + K2O → 2 KLaO2 | -12 | 1.3 |